## Relaxed crystal structures (calculated, from a machine-learned potential, ±0.7 kcal/mol per atom)

Ba2MgFe4O8
Space group P1 (No. 1), 15 atoms in the conventional cell
Cell: a = 5.179 Å, b = 5.418 Å, c = 8.992 Å, α = 100.18 °, β = 96.40 °, γ = 115.48 °
Ba ×1 at 0.4775 0.7906 0.2686; neighbours 10 O at 2.52–3.59 Å
Ba ×1 at 0.5240 0.1643 0.7141; neighbours 8 O at 2.56–3.09 Å
Mg ×1 at 0.9929 0.9911 0.9980; neighbours 5 O at 1.95–2.27 Å
Fe ×1 at 0.8760 0.7047 0.5715; neighbours 4 O at 1.86–1.89 Å
Fe ×1 at 0.7168 0.3367 0.0790; neighbours 4 O at 1.90–2.05 Å
Fe ×1 at 0.1319 0.3155 0.4316; neighbours 4 O at 1.86–1.90 Å
Fe ×1 at 0.2417 0.6192 0.9170; neighbours 4 O at 1.93–2.09 Å
O ×1 at 0.5266 0.3889 0.4597; neighbours 2 Fe at 1.88 Å, 3 Ba at 2.77–3.28 Å
O ×1 at 0.3470 0.3475 0.9874; neighbours 2 Fe at 1.95–2.03 Å, 1 Mg at 2.04 Å, 2 Ba at 2.88–2.95 Å
O ×1 at 0.6020 0.9581 0.9398; neighbours 2 Fe at 1.93–2.00 Å, 1 Mg at 1.96 Å, 2 Ba at 2.56–3.29 Å
O ×1 at 0.9197 0.0580 0.5437; neighbours 2 Fe at 1.89 Å, 3 Ba at 2.84–3.09 Å
O ×1 at 0.1925 0.6872 0.4993; neighbours 2 Fe at 1.86 Å, 2 Ba at 2.65–2.68 Å
O ×1 at 0.0221 0.6985 0.0859; neighbours 2 Fe at 1.90–2.09 Å, 1 Mg at 1.95 Å, 2 Ba at 2.52–3.59 Å
O ×1 at 0.9755 0.7174 0.7800; neighbours 2 Fe at 1.87–2.05 Å, 1 Mg at 2.21 Å, 2 Ba at 2.80–3.04 Å
O ×1 at 0.9538 0.2223 0.2244; neighbours 2 Fe at 1.86–2.05 Å, 1 Mg at 2.27 Å, 2 Ba at 2.70–3.02 Å
Volume 219.1 Å³ per formula unit, formation energy -725 kcal/mol

Ba4MgFe4O10
Space group P1 (No. 1), 19 atoms in the conventional cell
Cell: a = 5.972 Å, b = 6.236 Å, c = 8.776 Å, α = 104.33 °, β = 107.89 °, γ = 100.66 °
Ba ×1 at 0.6243 0.1023 0.2405; neighbours 10 O at 2.63–3.50 Å
Ba ×1 at 0.3486 0.9384 0.7818; neighbours 9 O at 2.58–3.50 Å
Ba ×1 at 0.1388 0.6254 0.2202; neighbours 9 O at 2.55–3.54 Å
Ba ×1 at 0.9668 0.2994 0.7570; neighbours 8 O at 2.55–3.42 Å
Mg ×1 at 0.7044 0.6453 0.7746; neighbours 5 O at 1.98–2.19 Å
Fe ×1 at 0.9993 0.0386 0.0473; neighbours 5 O at 1.91–2.06 Å
Fe ×1 at 0.5458 0.4995 0.0164; neighbours 5 O at 2.00–2.29 Å
Fe ×1 at 0.2727 0.3267 0.5000; neighbours 4 O at 1.92–2.01 Å
Fe ×1 at 0.7751 0.6434 0.4743; neighbours 4 O at 1.85–1.92 Å
O ×1 at 0.6647 0.8062 0.9854; neighbours 1 Mg at 1.98 Å, 2 Fe at 2.03–2.06 Å, 3 Ba at 2.58–3.50 Å
O ×1 at 0.7951 0.2618 0.0206; neighbours 2 Fe at 2.02–2.29 Å, 4 Ba at 2.55–2.85 Å
O ×1 at 0.0632 0.7452 0.9304; neighbours 1 Fe at 2.03 Å, 1 Mg at 2.03 Å, 4 Ba at 2.67–3.50 Å
O ×1 at 0.2717 0.2328 0.0210; neighbours 2 Fe at 1.95–2.12 Å, 4 Ba at 2.64–3.02 Å
O ×1 at 0.1290 0.0863 0.2843; neighbours 2 Fe at 1.91 Å, 4 Ba at 2.80–3.54 Å
O ×1 at 0.7472 0.8686 0.6483; neighbours 1 Fe at 1.87 Å, 1 Mg at 2.01 Å, 3 Ba at 2.55–3.32 Å
O ×1 at 0.6264 0.6616 0.2618; neighbours 2 Fe at 1.85–2.00 Å, 4 Ba at 2.78–3.44 Å
O ×1 at 0.4143 0.3841 0.7513; neighbours 2 Fe at 2.01–2.09 Å, 1 Mg at 2.07 Å, 4 Ba at 2.64–3.50 Å
O ×1 at 0.6254 0.3941 0.5278; neighbours 2 Fe at 1.88–1.99 Å, 1 Mg at 2.19 Å, 2 Ba at 2.66–2.72 Å
O ×1 at 0.0698 0.5510 0.4928; neighbours 2 Fe at 1.92–2.01 Å, 4 Ba at 2.68–3.25 Å
Volume 289.0 Å³ per formula unit, formation energy -988 kcal/mol

BaMg6FeO8
Space group Cm (No. 8), 32 atoms in the conventional cell
Cell: a = 5.892 Å, b = 5.892 Å, c = 10.974 Å, β = 90.27 °
Ba ×2 at 0.0038 0.0000 0.5381; neighbours 5 O at 2.47–2.92 Å
Mg ×2 at 0.4993 0.0000 0.0242; neighbours 6 O at 2.08–2.28 Å
Mg ×2 at 0.5026 0.0000 0.3964; neighbours 5 O at 2.00–2.10 Å
Mg ×4 at 0.7477 0.2494 0.8311; neighbours 5 O at 2.01–2.11 Å
Mg ×4 at 0.2512 0.7498 0.2252; neighbours 6 O at 2.09–2.31 Å
Fe ×2 at 0.9994 0.0000 0.0254; neighbours 6 O at 1.99–2.43 Å
O ×2 at 0.9975 0.0000 0.8039; neighbours 4 Mg at 2.10 Å, 1 Fe at 2.43 Å, 1 Ba at 2.92 Å
O ×2 at 0.0010 0.0000 0.2065; neighbours 1 Fe at 1.99 Å, 4 Mg at 2.09 Å
O ×2 at 0.4975 0.0000 0.8169; neighbours 5 Mg at 2.09–2.28 Å
O ×2 at 0.5010 0.0000 0.2142; neighbours 6 Mg at 2.00–2.09 Å
O ×4 at 0.7493 0.2497 0.0145; neighbours 4 Mg at 2.01–2.31 Å, 2 Fe at 2.09 Å
O ×4 at 0.2528 0.7499 0.4165; neighbours 3 Mg at 2.09 Å, 2 Ba at 2.47 Å
Volume 190.5 Å³ per formula unit, formation energy -999 kcal/mol

Ba4MgFe4O10
Space group P1 (No. 1), 19 atoms in the conventional cell
Cell: a = 6.030 Å, b = 6.207 Å, c = 8.833 Å, α = 109.77 °, β = 105.96 °, γ = 91.29 °
Ba ×1 at 0.6600 0.1786 0.2631; neighbours 10 O at 2.60–3.62 Å
Ba ×1 at 0.3952 0.8202 0.7707; neighbours 8 O at 2.64–3.21 Å
Ba ×1 at 0.2134 0.6791 0.2588; neighbours 10 O at 2.63–3.63 Å
Ba ×1 at 0.8116 0.3874 0.7523; neighbours 8 O at 2.68–3.59 Å
Mg ×1 at 0.6686 0.6208 0.0979; neighbours 4 O at 1.91–2.01 Å
Fe ×1 at 0.9916 0.0655 0.0115; neighbours 5 O at 1.93–2.12 Å
Fe ×1 at 0.3112 0.3149 0.8645; neighbours 3 O at 1.83–1.88 Å
Fe ×1 at 0.2441 0.3071 0.4825; neighbours 4 O at 1.83–1.91 Å
Fe ×1 at 0.7923 0.7468 0.5374; neighbours 4 O at 1.88–2.15 Å
O ×1 at 0.7987 0.8029 0.9976; neighbours 1 Mg at 1.92 Å, 1 Fe at 1.93 Å, 4 Ba at 2.72–3.21 Å
O ×1 at 0.8404 0.3452 0.0632; neighbours 1 Fe at 1.95 Å, 1 Mg at 2.00 Å, 3 Ba at 2.75–2.81 Å
O ×1 at 0.3336 0.6247 0.9811; neighbours 1 Fe at 1.83 Å, 1 Mg at 2.01 Å, 4 Ba at 2.64–3.62 Å
O ×1 at 0.3005 0.1702 0.0159; neighbours 2 Fe at 1.86–1.94 Å, 3 Ba at 2.60–3.31 Å
O ×1 at 0.1499 0.0997 0.2657; neighbours 2 Fe at 1.83–2.12 Å, 4 Ba at 2.63–3.63 Å
O ×1 at 0.8858 0.9665 0.7585; neighbours 2 Fe at 1.88–2.01 Å, 4 Ba at 2.68–3.59 Å
O ×1 at 0.6856 0.7854 0.3277; neighbours 1 Fe at 1.88 Å, 1 Mg at 1.91 Å, 4 Ba at 2.69–3.61 Å
O ×1 at 0.3567 0.1774 0.6522; neighbours 2 Fe at 1.88–1.91 Å, 2 Ba at 2.74–2.78 Å
O ×1 at 0.5074 0.5057 0.5085; neighbours 2 Fe at 1.90–2.15 Å, 4 Ba at 2.74–2.95 Å
O ×1 at 0.0140 0.4926 0.5337; neighbours 2 Fe at 1.88–2.09 Å, 4 Ba at 2.79–3.48 Å
Volume 296.7 Å³ per formula unit, formation energy -1005 kcal/mol

BaSrMgFe4O8
Space group P31m (No. 157), 15 atoms in the conventional cell
Cell: a = 5.399 Å, c = 10.987 Å
Ba ×1 at 0.0000 0.0000 0.0168; neighbours 12 O at 2.97–3.12 Å
Sr ×1 at 0.0000 0.0000 0.3684; neighbours 3 O at 2.35 Å
Mg ×1 at 0.0000 0.0000 0.7105; neighbours 3 O at 1.96 Å
Fe ×2 at 0.6667 0.3333 0.1783; neighbours 4 O at 1.84–1.89 Å
Fe ×2 at 0.6667 0.3333 0.8420; neighbours 4 O at 1.86–1.91 Å
O ×3 at 0.3190 0.3190 0.7962; neighbours 2 Fe at 1.91 Å, 1 Mg at 1.96 Å, 1 Ba at 2.97 Å
O ×3 at 0.6639 0.6639 0.2318; neighbours 2 Fe at 1.89 Å, 1 Sr at 2.35 Å, 1 Ba at 2.98 Å
O ×2 at 0.3333 0.6667 0.0109; neighbours 2 Fe at 1.84–1.86 Å, 3 Ba at 3.12 Å
Volume 277.4 Å³ per formula unit, formation energy -682 kcal/mol

Tl2Ba2Mg2Fe3O10
Space group P1 (No. 1), 19 atoms in the conventional cell
Cell: a = 3.788 Å, b = 3.815 Å, c = 18.467 Å, α = 95.84 °, β = 95.78 °, γ = 90.77 °
Ba ×1 at 0.8360 0.8131 0.7115; neighbours 9 O at 2.66–3.21 Å
Ba ×1 at 0.1226 0.0988 0.2894; neighbours 9 O at 2.66–3.21 Å
Mg ×1 at 0.0407 0.9858 0.0939; neighbours 6 O at 2.10–2.21 Å
Mg ×1 at 0.9484 0.8945 0.9070; neighbours 6 O at 2.10–2.20 Å
Tl ×1 at 0.2573 0.2584 0.5618; neighbours 6 O at 2.40–3.04 Å
Tl ×1 at 0.6964 0.6959 0.4390; neighbours 6 O at 2.41–3.04 Å
Fe ×1 at 0.5660 0.5390 0.1736; neighbours 5 O at 1.88–1.96 Å
Fe ×1 at 0.3947 0.3689 0.8273; neighbours 5 O at 1.88–1.96 Å
Fe ×1 at 0.5932 0.3438 0.0005; neighbours 4 O at 1.85–1.99 Å
O ×1 at 0.0521 0.5276 0.1482; neighbours 2 Fe at 1.95 Å, 2 Mg at 2.10–2.20 Å, 2 Ba at 3.21 Å
O ×1 at 0.6164 0.5906 0.2764; neighbours 1 Fe at 1.88 Å, 4 Ba at 2.68–2.72 Å, 1 Tl at 2.97 Å
O ×1 at 0.5525 0.0283 0.1498; neighbours 2 Fe at 1.95 Å, 2 Mg at 2.10–2.21 Å, 2 Ba at 3.18 Å
O ×1 at 0.1853 0.3012 0.4323; neighbours 5 Tl at 2.40–3.04 Å, 1 Ba at 2.66 Å
O ×1 at 0.6507 0.8270 0.0005; neighbours 2 Fe at 1.85–1.99 Å, 2 Mg at 2.18 Å
O ×1 at 0.4052 0.8820 0.8513; neighbours 2 Fe at 1.95 Å, 2 Mg at 2.10–2.20 Å, 2 Ba at 3.18 Å
O ×1 at 0.3429 0.3181 0.7246; neighbours 1 Fe at 1.88 Å, 4 Ba at 2.68–2.72 Å, 1 Tl at 2.98 Å
O ×1 at 0.9062 0.3829 0.8527; neighbours 2 Fe at 1.95 Å, 2 Mg at 2.10–2.20 Å, 2 Ba at 3.21 Å
O ×1 at 0.7522 0.8719 0.5686; neighbours 5 Tl at 2.40–3.04 Å, 1 Ba at 2.66 Å
O ×1 at 0.1083 0.2824 0.0005; neighbours 2 Fe at 1.85–1.97 Å, 2 Mg at 2.19 Å
Volume 264.0 Å³ per formula unit, formation energy -837 kcal/mol

Tl2Ba2Mg3Fe4O12
Space group P1 (No. 1), 23 atoms in the conventional cell
Cell: a = 3.559 Å, b = 3.936 Å, c = 22.929 Å, α = 90.46 °, β = 92.81 °, γ = 90.00 °
Ba ×1 at 0.2541 0.1953 0.3353; neighbours 7 O at 2.52–3.24 Å
Ba ×1 at 0.8550 0.6588 0.6655; neighbours 7 O at 2.54–3.19 Å
Mg ×1 at 0.2047 0.1878 0.1724; neighbours 5 O at 1.95–2.06 Å
Mg ×1 at 0.9046 0.6667 0.8247; neighbours 5 O at 1.95–2.05 Å
Mg ×1 at 0.9145 0.1803 0.0113; neighbours 5 O at 2.04–2.13 Å
Tl ×1 at 0.7927 0.6156 0.4593; neighbours 3 O at 2.28–2.48 Å
Tl ×1 at 0.3175 0.1967 0.5403; neighbours 3 O at 2.28–2.56 Å
Fe ×1 at 0.3463 0.6832 0.0743; neighbours 4 O at 1.97–2.13 Å
Fe ×1 at 0.3864 0.1639 0.7666; neighbours 5 O at 1.87–2.00 Å
Fe ×1 at 0.7217 0.6905 0.2295; neighbours 5 O at 1.86–1.99 Å
Fe ×1 at 0.4557 0.6774 0.9456; neighbours 5 O at 1.90–2.24 Å
O ×1 at 0.3907 0.6646 0.7809; neighbours 2 Fe at 1.99 Å, 2 Mg at 2.04 Å, 2 Ba at 3.18 Å
O ×1 at 0.2741 0.1838 0.0886; neighbours 2 Mg at 1.95–2.13 Å, 2 Fe at 2.01 Å
O ×1 at 0.2856 0.9507 0.4365; neighbours 3 Tl at 2.28–2.56 Å, 1 Ba at 2.52 Å
O ×1 at 0.9275 0.6747 0.9098; neighbours 2 Fe at 1.90–2.01 Å, 1 Mg at 1.95 Å
O ×1 at 0.8237 0.8520 0.5598; neighbours 3 Tl at 2.28–2.48 Å, 1 Ba at 2.54 Å
O ×1 at 0.2088 0.6887 0.1915; neighbours 2 Fe at 1.98 Å, 2 Mg at 2.02 Å
O ×1 at 0.7196 0.1899 0.2171; neighbours 2 Fe at 1.99 Å, 2 Mg at 2.05 Å, 2 Ba at 3.23 Å
O ×1 at 0.3609 0.1597 0.6849; neighbours 1 Fe at 1.87 Å, 4 Ba at 2.69 Å
O ×1 at 0.8967 0.1655 0.7994; neighbours 2 Fe at 1.93 Å, 2 Mg at 2.05 Å
O ×1 at 0.8065 0.6812 0.0296; neighbours 3 Fe at 1.97–2.24 Å, 2 Mg at 2.05 Å
O ×1 at 0.4063 0.1780 0.9665; neighbours 2 Fe at 2.03 Å, 2 Mg at 2.04–2.07 Å
O ×1 at 0.7464 0.6950 0.3106; neighbours 1 Fe at 1.86 Å, 4 Ba at 2.71 Å
Volume 320.8 Å³ per formula unit, formation energy -1059 kcal/mol

Ba2MgFeVO6
Space group Cm (No. 8), 22 atoms in the conventional cell
Cell: a = 11.040 Å, b = 5.584 Å, c = 5.231 Å, β = 107.50 °
Ba ×2 at 0.1997 0.5000 0.6742; neighbours 10 O at 2.58–3.31 Å
Ba ×2 at 0.2942 0.0000 0.3152; neighbours 10 O at 2.66–3.38 Å
Mg ×2 at 0.4843 0.5000 0.0129; neighbours 5 O at 1.97–2.08 Å
V ×2 at 0.0026 0.0000 0.5157; neighbours 6 O at 1.78–2.12 Å
Fe ×2 at 0.0032 0.5000 0.0036; neighbours 4 O at 1.98–2.02 Å
O ×4 at 0.4372 0.2559 0.7227; neighbours 1 Mg at 1.99 Å, 1 V at 2.01 Å, 1 Fe at 2.02 Å, 3 Ba at 2.66–3.31 Å
O ×4 at 0.0661 0.2478 0.2770; neighbours 1 Mg at 1.97 Å, 1 Fe at 1.98 Å, 1 V at 2.12 Å, 3 Ba at 2.58–3.38 Å
O ×2 at 0.1569 0.0000 0.7528; neighbours 1 V at 1.78 Å, 4 Ba at 2.88–3.10 Å
O ×2 at 0.3525 0.5000 0.2264; neighbours 1 V at 1.88 Å, 1 Mg at 2.08 Å, 4 Ba at 2.87–3.27 Å
Volume 153.8 Å³ per formula unit, formation energy -656 kcal/mol